Crystal structures (calculated, from a machine-learned potential, ±0.05 eV/atom)

### CsNpCl2O3
Space group P2_1/c (No. 14), 28 atoms in the conventional cell
Cell: a = 7.459 Å, b = 8.737 Å, c = 12.423 Å, β = 124.66 °
Cs ×4 at 0.0700 0.6229 0.3131; neighbours 5 O at 3.03–3.19 Å, 5 Cl at 3.42–3.88 Å
Np ×4 at 0.5845 0.6036 0.8328; neighbours 3 O at 1.78–1.86 Å, 4 Cl at 2.81–2.87 Å
Cl ×4 at 0.6554 0.9181 0.8990; neighbours 2 Np at 2.83–2.87 Å, 3 Cs at 3.44–3.88 Å
Cl ×4 at 0.3054 0.7920 0.6128; neighbours 2 Np at 2.81–2.84 Å, 2 Cs at 3.42–3.85 Å
O ×4 at 0.3530 0.5888 0.8398; neighbours 1 Np at 1.78 Å, 2 Cs at 3.18 Å
O ×4 at 0.7799 0.6201 0.7939; neighbours 1 Np at 1.78 Å, 2 Cs at 3.03 Å
O ×4 at 0.7825 0.6030 0.0135; neighbours 1 Np at 1.86 Å, 1 Cs at 3.07 Å
Volume 166.5 Å³ per formula unit, formation energy -2.285 eV/atom

### Ba3Mn
Space group Fm-3m (No. 225), 16 atoms in the conventional cell
Cell: a = 8.877 Å
Ba ×8 at 0.2500 0.7500 0.7500; neighbours 10 Ba at 3.84–4.44 Å, 4 Mn at 3.84 Å
Ba ×4 at 0.0000 0.0000 0.5000; neighbours 8 Ba at 3.84 Å, 6 Mn at 4.44 Å
Mn ×4 at 0.5000 0.5000 0.0000; neighbours 14 Ba at 3.84–4.44 Å
Volume 174.9 Å³ per formula unit, formation energy 0.295 eV/atom

### CaIn2P3O12
Space group P2_1/c (No. 14), 72 atoms in the conventional cell
Cell: a = 6.534 Å, b = 20.333 Å, c = 9.180 Å, β = 133.55 °
Ca ×4 at 0.2113 0.9265 0.5672; neighbours 8 O at 2.34–2.70 Å
In ×4 at 0.3140 0.5980 0.7166; neighbours 6 O at 2.06–2.28 Å
In ×4 at 0.6643 0.7090 0.1074; neighbours 6 O at 2.08–2.23 Å
P ×4 at 0.8326 0.5519 0.2131; neighbours 4 O at 1.51–1.59 Å
P ×4 at 0.1563 0.7561 0.6039; neighbours 4 O at 1.51–1.58 Å
P ×4 at 0.7143 0.6189 0.6291; neighbours 4 O at 1.50–1.55 Å
O ×4 at 0.6019 0.6049 0.0566; neighbours 1 P at 1.59 Å, 2 In at 2.14–2.28 Å, 1 Ca at 2.70 Å
O ×4 at 0.9484 0.5219 0.1312; neighbours 1 P at 1.51 Å, 2 Ca at 2.36–2.41 Å
O ×4 at 0.0587 0.5860 0.4119; neighbours 1 P at 1.51 Å, 1 In at 2.06 Å
O ×4 at 0.6613 0.5039 0.2247; neighbours 1 P at 1.54 Å, 1 In at 2.12 Å, 1 Ca at 2.62 Å
O ×4 at 0.3678 0.7040 0.7733; neighbours 1 P at 1.58 Å, 2 In at 2.19–2.23 Å
O ×4 at 0.9304 0.7164 0.4168; neighbours 1 P at 1.51 Å, 1 In at 2.08 Å
O ×4 at 0.3192 0.8034 0.5839; neighbours 1 P at 1.54 Å, 1 In at 2.13 Å, 1 Ca at 2.58 Å
O ×4 at 0.0256 0.7998 0.6566; neighbours 1 P at 1.52 Å, 1 In at 2.08 Å
O ×4 at 0.6784 0.5910 0.7637; neighbours 1 P at 1.52 Å, 1 In at 2.11 Å, 1 Ca at 2.58 Å
O ×4 at 0.0210 0.6092 0.7428; neighbours 1 P at 1.50 Å, 1 In at 2.10 Å, 1 Ca at 2.42 Å
O ×4 at 0.5965 0.6875 0.5567; neighbours 1 P at 1.51 Å, 1 In at 2.14 Å
O ×4 at 0.5216 0.5885 0.4154; neighbours 1 P at 1.55 Å, 1 Ca at 2.34 Å
Volume 220.9 Å³ per formula unit, formation energy -2.453 eV/atom

### Re4Al11
Space group P-1 (No. 2), 15 atoms in the conventional cell
Cell: a = 5.146 Å, b = 5.160 Å, c = 8.945 Å, α = 90.58 °, β = 105.11 °, γ = 99.56 °
Al ×2 at 0.7405 0.1982 0.3627; neighbours 4 Re at 2.56–2.65 Å, 6 Al at 2.61–3.00 Å
Al ×2 at 0.5375 0.8542 0.1278; neighbours 5 Al at 2.61–2.93 Å, 4 Re at 2.65–2.73 Å
Al ×1 at 0.0000 0.0000 0.0000; neighbours 2 Re at 2.45 Å, 10 Al at 2.84–2.99 Å
Al ×2 at 0.9047 0.5031 0.1277; neighbours 6 Al at 2.64–2.99 Å, 4 Re at 2.64–2.76 Å
Al ×2 at 0.6795 0.4355 0.6219; neighbours 5 Al at 2.59–2.72 Å, 4 Re at 2.61–2.74 Å
Al ×2 at 0.2020 0.0568 0.3336; neighbours 3 Re at 2.49–2.75 Å, 6 Al at 2.59–3.00 Å
Re ×2 at 0.8460 0.7198 0.3969; neighbours 10 Al at 2.49–2.75 Å, 3 Re at 3.24–3.33 Å
Re ×2 at 0.3893 0.3379 0.1320; neighbours 10 Al at 2.45–2.76 Å, 2 Re at 3.24 Å
Volume 225.8 Å³ per formula unit, formation energy -0.334 eV/atom

### TlNBr4
Space group P2_1 (No. 4), 24 atoms in the conventional cell
Cell: a = 8.169 Å, b = 7.778 Å, c = 12.448 Å, β = 101.62 °
Tl ×2 at 0.9869 0.0056 0.2462; neighbours 4 Br at 2.55–2.57 Å
Tl ×2 at 0.4863 0.0302 0.2580; neighbours 2 N at 2.93–3.19 Å, 5 Br at 3.22–3.48 Å
Br ×2 at 0.8567 0.2254 0.3556; neighbours 2 Tl at 2.55–3.38 Å
Br ×2 at 0.7665 0.7883 0.1548; neighbours 2 Tl at 2.56–3.41 Å
Br ×2 at 0.2177 0.8293 0.3690; neighbours 2 Tl at 2.57–3.22 Å
Br ×2 at 0.1277 0.1596 0.1065; neighbours 2 Tl at 2.57–3.31 Å
Br ×2 at 0.7402 0.0611 0.8894; neighbours 1 N at 1.84 Å
Br ×2 at 0.6868 0.9092 0.6027; neighbours 1 N at 1.85 Å
Br ×2 at 0.3343 0.8241 0.9447; neighbours 1 N at 1.85 Å
Br ×2 at 0.3045 0.1867 0.5968; neighbours 1 N at 1.86 Å, 1 Tl at 3.48 Å
N ×2 at 0.6570 0.2770 0.9084; neighbours 2 Br at 1.84 Å, 1 Tl at 2.93 Å
N ×2 at 0.6168 0.7039 0.5332; neighbours 2 Br at 1.85 Å, 1 Tl at 3.19 Å
Volume 193.7 Å³ per formula unit, formation energy 0.198 eV/atom

### LiCr2P2O8
Space group P-1 (No. 2), 26 atoms in the conventional cell
Cell: a = 5.495 Å, b = 6.240 Å, c = 9.189 Å, α = 75.25 °, β = 81.66 °, γ = 80.60 °
Li ×2 at 0.9135 0.0990 0.6550; neighbours 4 O at 2.08–2.31 Å
Cr ×2 at 0.6811 0.3413 0.9178; neighbours 5 O at 1.98–2.37 Å
Cr ×2 at 0.1435 0.5515 0.7136; neighbours 6 O at 1.92–2.10 Å
P ×2 at 0.8076 0.7874 0.9581; neighbours 4 O at 1.51–1.54 Å
P ×2 at 0.7027 0.6511 0.5900; neighbours 4 O at 1.51–1.59 Å
O ×2 at 0.6100 0.6692 0.9179; neighbours 1 P at 1.54 Å, 2 Cr at 2.02 Å
O ×2 at 0.0632 0.6952 0.8877; neighbours 1 P at 1.54 Å, 2 Cr at 1.99–2.37 Å
O ×2 at 0.2073 0.2659 0.8686; neighbours 1 P at 1.53 Å, 1 Cr at 1.99 Å
O ×2 at 0.7606 0.0347 0.8864; neighbours 1 P at 1.51 Å, 1 Cr at 1.98 Å, 1 Li at 2.13 Å
O ×2 at 0.9000 0.8057 0.5905; neighbours 1 P at 1.57 Å, 2 Li at 2.08–2.31 Å, 1 Cr at 2.10 Å
O ×2 at 0.8244 0.4310 0.6981; neighbours 1 P at 1.59 Å, 2 Cr at 2.03–2.05 Å, 1 Li at 2.17 Å
O ×2 at 0.4389 0.7187 0.6522; neighbours 1 P at 1.51 Å, 1 Cr at 2.01 Å
O ×2 at 0.2879 0.3809 0.5679; neighbours 1 P at 1.51 Å, 1 Cr at 1.92 Å
Volume 149.4 Å³ per formula unit, formation energy -2.397 eV/atom

### K3Mo2Br9
Space group P6_3/m (No. 176), 28 atoms in the conventional cell
Cell: a = 7.467 Å, c = 16.972 Å
K ×4 at 0.6667 0.3333 0.4345; neighbours 12 Br at 3.34–4.18 Å
K ×2 at 0.0000 0.0000 0.7500; neighbours 12 Br at 3.27–4.20 Å
Mo ×4 at 0.6667 0.3333 0.6771; neighbours 1 Mo at 2.48 Å, 6 Br at 2.56–2.62 Å
Br ×12 at 0.8836 0.6534 0.5919; neighbours 1 Mo at 2.56 Å, 4 K at 3.34–4.18 Å
Br ×6 at 0.5534 0.5702 0.7500; neighbours 2 Mo at 2.62 Å, 4 K at 3.27–4.20 Å
Volume 409.8 Å³ per formula unit, formation energy -1.252 eV/atom

### Li2CoAlO4
Space group C222_1 (No. 20), 32 atoms in the conventional cell
Cell: a = 7.394 Å, b = 7.474 Å, c = 6.243 Å
Li ×4 at 0.8167 0.5000 0.5000; neighbours 4 O at 1.92–2.05 Å
Li ×4 at 0.0000 0.1851 0.7500; neighbours 4 O at 1.93–2.02 Å
Al ×4 at 0.8228 0.5000 0.0000; neighbours 4 O at 1.76 Å
Co ×4 at 0.0000 0.1739 0.2500; neighbours 4 O at 1.84–1.86 Å
O ×8 at 0.6888 0.5093 0.2320; neighbours 1 Al at 1.76 Å, 1 Co at 1.86 Å, 2 Li at 1.92–2.02 Å
O ×8 at 0.9757 0.3188 0.0125; neighbours 1 Al at 1.77 Å, 1 Co at 1.84 Å, 2 Li at 1.93–2.05 Å
Volume 86.2 Å³ per formula unit, formation energy -2.296 eV/atom